Mg16SmAl12 polymorphs (calculated, from a machine-learned potential, ±7 meV/atom)

a) R3m, 582.3 Å³ per formula unit, relative energy 8 meV/atom
   Sm: 7 Mg at 3.10–3.55 Å, 9 Al at 3.22–3.24 Å
   Mg: 3 to 7 Mg at 3.05–3.41 Å, 4 to 12 Al at 2.80–3.22 Å, 0 to 1 Sm at 3.10–3.55 Å
   Al: 3 Al at 2.66–2.80 Å, 6 to 8 Mg at 2.80–3.22 Å, 0 to 1 Sm at 3.22–3.24 Å
b) I-43m, 580.9 Å³ per formula unit, relative energy 0 meV/atom
   Sm: 12 Al at 3.22 Å, 4 Mg at 3.27 Å
   Mg: 6 to 8 Mg at 3.02–3.50 Å, 5 to 6 Al at 2.84–3.17 Å, 0 to 1 Sm at 3.27 Å
   Al: 3 Al at 2.70–2.78 Å, 7 Mg at 2.84–3.17 Å, 1 Sm at 3.22 Å

* * *

Mg16TaAl12 polymorphs

a) I-43m, 560.3 Å³ per formula unit, energy above the lowest 0 meV/atom
   Mg: 5 to 6 Al at 2.89–3.14 Å, 6 to 8 Mg at 3.02–3.50 Å, 0 to 1 Ta at 3.08 Å
   Ta: 4 Mg at 3.08 Å, 12 Al at 3.13 Å
   Al: 3 Al at 2.62–2.71 Å, 7 Mg at 2.89–3.14 Å, 1 Ta at 3.13 Å

b) R3m, 560.7 Å³ per formula unit, energy above the lowest 3 meV/atom
   Mg: 5 to 12 Al at 2.79–3.26 Å, 3 to 7 Mg at 3.00–3.38 Å, 0 to 1 Ta at 2.99–3.60 Å
   Ta: 7 Mg at 2.99–3.60 Å, 9 Al at 3.05–3.14 Å
   Al: 3 Al at 2.62–2.77 Å, 7 to 8 Mg at 2.79–3.26 Å, 0 to 1 Ta at 3.05–3.14 Å

* * *

Mg16TmAl12 polymorphs (±19 kJ/mol)

A) I-43m, 576.9 Å³ per formula unit, energy above the lowest 0.0 kJ/mol; a = 10.488 Å
   Tm: 12 Al at 3.20 Å, 4 Mg at 3.23 Å
   Mg: 5 to 6 Al at 2.85–3.17 Å, 6 to 8 Mg at 3.02–3.50 Å, 0 to 1 Tm at 3.23 Å
   Al: 3 Al at 2.68–2.76 Å, 7 Mg at 2.85–3.17 Å, 1 Tm at 3.20 Å
B) R3m, 578.2 Å³ per formula unit, energy above the lowest 22.6 kJ/mol; a = 15.041 Å, c = 8.853 Å
   Tm: 7 Mg at 3.08–3.55 Å, 9 Al at 3.19–3.22 Å
   Mg: 3 to 8 Mg at 3.04–3.52 Å, 4 to 12 Al at 2.80–3.21 Å, 0 to 1 Tm at 3.08–3.55 Å
   Al: 3 Al at 2.67–2.77 Å, 6 to 8 Mg at 2.80–3.21 Å, 0 to 1 Tm at 3.19–3.22 Å

* * *

Mg16VAl12 polymorphs (±7 meV/atom)

1) R3m, 565.9 Å³ per formula unit, energy above the lowest 0 meV/atom
   Mg: 0 to 1 V at 2.82–3.61 Å, 5 to 12 Al at 2.87–3.22 Å, 3 to 8 Mg at 3.00–3.49 Å
   Al: 3 Al at 2.64–2.78 Å, 7 to 8 Mg at 2.87–3.22 Å, 0 to 1 V at 2.87 Å
   V: 7 Mg at 2.82–3.61 Å, 6 Al at 2.87 Å

2) I-43m, 564.2 Å³ per formula unit, energy above the lowest 5 meV/atom
   Mg: 5 to 6 Al at 2.89–3.14 Å, 3 to 7 Mg at 3.04–3.12 Å, 0 to 1 V at 3.04 Å
   Al: 3 Al at 2.64–2.72 Å, 7 Mg at 2.89–3.14 Å, 1 V at 3.15 Å
   V: 4 Mg at 3.04 Å, 12 Al at 3.15 Å